## Crystal structure (computed, ±0.03 eV per atom)

### ErTa3O9
Space group Pnma (No. 62), 52 atoms in the conventional cell
Cell: a = 6.369 Å, b = 7.536 Å, c = 12.397 Å
Er ×4 at 0.0582 0.7500 0.9669; neighbours 9 O at 2.33–2.54 Å
Ta ×4 at 0.0000 0.5000 0.5000; neighbours 6 O at 1.96–1.99 Å
Ta ×8 at 0.1978 0.5027 0.2120; neighbours 7 O at 1.92–2.21 Å
O ×8 at 0.0089 0.5492 0.3424; neighbours 3 Ta at 1.99–2.12 Å
O ×4 at 0.0744 0.2500 0.4706; neighbours 2 Ta at 1.98 Å, 1 Er at 2.34 Å
O ×8 at 0.1117 0.5392 0.8320; neighbours 2 Ta at 1.95–2.07 Å, 1 Er at 2.33 Å
O ×4 at 0.1511 0.7500 0.1651; neighbours 2 Ta at 1.97 Å, 1 Er at 2.53 Å
O ×4 at 0.1978 0.2500 0.1905; neighbours 2 Ta at 1.92 Å, 1 Er at 2.54 Å
O ×8 at 0.2026 0.0313 0.0352; neighbours 2 Ta at 1.96–2.21 Å, 2 Er at 2.34–2.46 Å
Volume 148.8 Å³ per formula unit, formation energy -42.92 eV per formula unit


## Crystal structure (±0.05 eV/atom)

MgErAu
Space group P-62m (No. 189), 9 atoms in the conventional cell
Cell: a = 7.450 Å, c = 4.061 Å
Er ×3 at 0.5890 0.0000 0.0000; neighbours 5 Au at 3.03–3.06 Å, 6 Mg at 3.25–3.36 Å, 6 Er at 3.90–4.06 Å
Mg ×3 at 0.2483 0.0000 0.5000; neighbours 4 Au at 2.75–2.85 Å, 2 Mg at 3.20 Å, 6 Er at 3.25–3.36 Å
Au ×2 at 0.3333 0.6667 0.5000; neighbours 3 Mg at 2.85 Å, 6 Er at 3.03 Å
Au ×1 at 0.0000 0.0000 0.0000; neighbours 6 Mg at 2.75 Å, 3 Er at 3.06 Å
Volume 65.1 Å³ per formula unit, formation energy -0.676 eV/atom